Relaxed crystal structures (computed, machine-learned potential, ±1.2 kcal/mol per atom)

RbH2OF
Space group Pnma (No. 62), 20 atoms in the conventional cell
Cell: a = 7.932 Å, b = 4.152 Å, c = 8.254 Å
Rb ×4 at 0.7603 0.2500 0.9537
H ×8 at 0.4670 0.0625 0.2613
O ×4 at 0.0036 0.2500 0.3022
F ×4 at 0.6024 0.2500 0.6409
Volume 68.0 Å³ per formula unit, formation energy -213 kcal/mol

---

RbH2O2F
Space group P-42_1m (No. 113), 48 atoms in the conventional cell
Cell: a = 11.977 Å, c = 4.325 Å
Rb ×2 at 0.0000 0.0000 0.5000
Rb ×2 at 0.5000 0.0000 0.2320
Rb ×4 at 0.7357 0.2357 0.2441
H ×8 at 0.7163 0.0375 0.7637
H ×8 at 0.2570 0.0674 0.2021
O ×8 at 0.2108 0.0015 0.1423
O ×8 at 0.2163 0.0087 0.8070
F ×4 at 0.6130 0.1130 0.7195
F ×4 at 0.3344 0.1656 0.2642
Volume 77.6 Å³ per formula unit, formation energy -197 kcal/mol

---

H3SO4F
Space group Pnma (No. 62), 36 atoms in the conventional cell
Cell: a = 7.847 Å, b = 6.411 Å, c = 7.255 Å
H ×4 at 0.7352 0.7500 0.9189
H ×8 at 0.4204 0.1221 0.1832
S ×4 at 0.0375 0.7500 0.1932
O ×8 at 0.0507 0.9375 0.3015
O ×4 at 0.4087 0.7500 0.4460
O ×4 at 0.1531 0.7500 0.6836
F ×4 at 0.2074 0.7500 0.0811
Volume 91.2 Å³ per formula unit, formation energy -288 kcal/mol

---

HSO3F
Space group Pnma (No. 62), 24 atoms in the conventional cell
Cell: a = 9.070 Å, b = 5.476 Å, c = 6.716 Å
H ×4 at 0.2393 0.7500 0.3972
S ×4 at 0.5621 0.2500 0.2594
O ×4 at 0.3403 0.2500 0.7980
O ×4 at 0.4115 0.2500 0.1945
O ×4 at 0.5860 0.2500 0.4712
F ×4 at 0.7491 0.7500 0.3785
Volume 83.4 Å³ per formula unit, formation energy -114 kcal/mol